Relaxed crystal structures (calculated, machine-learned potential, ±0.03 eV/atom)

Na5Mn2C4PO16
Space group P1 (No. 1), 56 atoms in the conventional cell
Cell: a = 9.494 Å, b = 9.521 Å, c = 9.699 Å, α = 92.73 °, β = 118.20 °, γ = 117.47 °
Na ×1 at 0.6016 0.9020 0.7839
Na ×1 at 0.9923 0.2141 0.2112
Na ×1 at 0.8499 0.6720 0.0658
Na ×1 at 0.0925 0.0125 0.4302
Na ×1 at 0.1159 0.2159 0.8084
Na ×1 at 0.4199 0.0555 0.9804
Na ×1 at 0.3945 0.1787 0.3120
Na ×1 at 0.9981 0.7804 0.7958
Na ×1 at 0.5742 0.5498 0.6423
Na ×1 at 0.9137 0.3661 0.9373
Mn ×1 at 0.7556 0.1277 0.3858
Mn ×1 at 0.2729 0.6290 0.8804
Mn ×1 at 0.7439 0.6217 0.3743
Mn ×1 at 0.2446 0.6274 0.3710
P ×1 at 0.5016 0.2550 0.7374
P ×1 at 0.9976 0.0043 0.9976
C ×1 at 0.1992 0.4160 0.5815
C ×1 at 0.6826 0.8505 0.1580
C ×1 at 0.3362 0.4891 0.1710
C ×1 at 0.6953 0.8566 0.5264
C ×1 at 0.8012 0.3941 0.2268
C ×1 at 0.1623 0.7583 0.5837
C ×1 at 0.8318 0.4134 0.6017
C ×1 at 0.3060 0.8338 0.1696
O ×1 at 0.2107 0.4423 0.4540
O ×1 at 0.5583 0.8450 0.0215
O ×1 at 0.3270 0.5274 0.7239
O ×1 at 0.8003 0.9893 0.2879
O ×1 at 0.0629 0.2733 0.5553
O ×1 at 0.4039 0.2337 0.5548
O ×1 at 0.6761 0.4311 0.8439
O ×1 at 0.7051 0.7299 0.1770
O ×1 at 0.7417 0.0091 0.5424
O ×1 at 0.3124 0.4741 0.0315
O ×1 at 0.5510 0.1227 0.7864
O ×1 at 0.3539 0.1904 0.7864
O ×1 at 0.0144 0.7456 0.4586
O ×1 at 0.9303 0.4952 0.2088
O ×1 at 0.8068 0.8167 0.5203
O ×1 at 0.2099 0.4905 0.1901
O ×1 at 0.2803 0.7512 0.5586
O ×1 at 0.6907 0.4276 0.2403
O ×1 at 0.4784 0.4983 0.2993
O ×1 at 0.5531 0.7518 0.5275
O ×1 at 0.1626 0.0517 0.9757
O ×1 at 0.9279 0.1234 0.9498
O ×1 at 0.1973 0.7819 0.7285
O ×1 at 0.7685 0.2448 0.2222
O ×1 at 0.7948 0.5268 0.5848
O ×1 at 0.8307 0.8209 0.8834
O ×1 at 0.0661 0.0203 0.1804
O ×1 at 0.4518 0.9770 0.2098
O ×1 at 0.7154 0.2739 0.4757
O ×1 at 0.1956 0.7268 0.0237
O ×1 at 0.9719 0.4309 0.7340
O ×1 at 0.2671 0.8029 0.2813
Volume 322.4 Å³ per formula unit, formation energy -1.943 eV/atom

---

Ta12MoO33
Space group P1 (No. 1), 46 atoms in the conventional cell
Cell: a = 3.822 Å, b = 11.300 Å, c = 14.977 Å, α = 83.54 °, β = 82.71 °, γ = 80.27 °
Ta ×1 at 0.6248 0.4726 0.2679
Ta ×1 at 0.3666 0.5274 0.7321
Ta ×1 at 0.8711 0.8121 0.4561
Ta ×1 at 0.1390 0.1879 0.5439
Ta ×1 at 0.0611 0.9530 0.8806
Ta ×1 at 0.9391 0.0470 0.1194
Ta ×1 at 0.9640 0.2843 0.7854
Ta ×1 at 0.0319 0.7157 0.2146
Ta ×1 at 0.2563 0.8570 0.6368
Ta ×1 at 0.7484 0.1429 0.3632
Ta ×1 at 0.2010 0.6222 0.9742
Ta ×1 at 0.7969 0.3777 0.0258
Mo ×1 at 0.7517 0.5000 0.5000
O ×1 at 0.7798 0.8450 0.6017
O ×1 at 0.2252 0.1550 0.3983
O ×1 at 0.3246 0.6813 0.6742
O ×1 at 0.6785 0.3187 0.3258
O ×1 at 0.4489 0.3304 0.7690
O ×1 at 0.5470 0.6697 0.2310
O ×1 at 0.8044 0.9755 0.4195
O ×1 at 0.2000 0.0245 0.5805
O ×1 at 0.7043 0.4363 0.1509
O ×1 at 0.2920 0.5637 0.8491
O ×1 at 0.4156 0.0489 0.1309
O ×1 at 0.5846 0.9511 0.8691
O ×1 at 0.2764 0.4252 0.0192
O ×1 at 0.7210 0.5748 0.9808
O ×1 at 0.5299 0.5334 0.4022
O ×1 at 0.4658 0.4666 0.5978
O ×1 at 0.8259 0.1006 0.2499
O ×1 at 0.1763 0.8994 0.7501
O ×1 at 0.0242 0.1252 0.8251
O ×1 at 0.9739 0.8748 0.1749
O ×1 at 0.9502 0.7528 0.3454
O ×1 at 0.0485 0.2472 0.6546
O ×1 at 0.8936 0.4792 0.7300
O ×1 at 0.1016 0.5208 0.2700
O ×1 at 0.0747 0.3705 0.4844
O ×1 at 0.9299 0.6295 0.5156
O ×1 at 0.8518 0.2215 0.0746
O ×1 at 0.1473 0.7785 0.9254
O ×1 at 0.3536 0.8070 0.4919
O ×1 at 0.6520 0.1930 0.5081
O ×1 at 0.1206 0.6574 0.0975
O ×1 at 0.8758 0.3426 0.9025
O ×1 at 0.0003 1.0000 1.0000
Volume 629.7 Å³ per formula unit, formation energy -2.971 eV/atom

---

Pb6Ta8O25
Space group C2 (No. 5), 78 atoms in the conventional cell
Cell: a = 10.501 Å, b = 10.557 Å, c = 10.460 Å, β = 90.19 °
Ta ×4 at 0.6267 0.3731 0.6260
Ta ×4 at 0.6295 0.1210 0.8782
Ta ×4 at 0.3782 0.6243 0.6266
Ta ×4 at 0.6256 0.8712 0.1233
Pb ×4 at 0.3938 0.3795 0.8900
Pb ×4 at 0.3704 0.1199 0.6333
Pb ×4 at 0.3745 0.8729 0.3663
O ×4 at 0.6887 0.9996 0.0000
O ×4 at 0.4980 0.4973 0.6834
O ×4 at 0.4382 0.2516 0.2483
O ×2 at 0.5000 0.3070 0.5000
O ×4 at 0.1941 0.0008 0.4997
O ×2 at 0.5000 0.1852 0.0000
O ×4 at 0.4988 0.0014 0.1975
O ×4 at 0.7495 0.2482 0.5572
O ×2 at 0.5000 0.9967 0.5000
O ×4 at 0.7506 0.0631 0.7495
O ×4 at 0.4385 0.7531 0.7464
O ×2 at 0.5000 0.8213 0.0000
O ×4 at 0.7437 0.9392 0.2574
O ×2 at 0.5000 0.6944 0.5000
O ×4 at 0.7551 0.7556 0.0652
Volume 579.8 Å³ per formula unit, formation energy -2.561 eV/atom

Relaxed crystal structures (±0.05 eV per atom)

### Na2LiNF6
Space group P1 (No. 1), 10 atoms in the conventional cell
Cell: a = 4.328 Å, b = 6.077 Å, c = 6.119 Å, α = 105.53 °, β = 91.61 °, γ = 110.57 °
Na ×1 at 0.9778 0.0740 0.3909; neighbours 5 F at 2.14–2.62 Å
Na ×1 at 0.2825 0.6848 0.2285; neighbours 4 F at 2.16–2.22 Å
Li ×1 at 0.6184 0.4296 0.3962; neighbours 3 F at 1.84–1.87 Å
N ×1 at 0.0086 0.0257 0.9333; neighbours 3 F at 1.36 Å
F ×1 at 0.7652 0.0064 0.7728; neighbours 1 N at 1.37 Å, 1 Na at 2.62 Å
F ×1 at 0.4890 0.0929 0.3287; neighbours 1 Li at 1.84 Å, 3 Na at 2.19–2.22 Å
F ×1 at 0.0955 0.8328 0.8268; neighbours 1 N at 1.36 Å
F ×1 at 0.2695 0.2228 0.9103; neighbours 1 N at 1.37 Å
F ×1 at 0.7777 0.6670 0.2502; neighbours 1 Li at 1.84 Å, 3 Na at 2.16–2.22 Å
F ×1 at 0.2159 0.4639 0.4623; neighbours 1 Li at 1.87 Å, 2 Na at 2.14–2.17 Å
Volume 143.9 Å³ per formula unit, formation energy -18.69 eV per formula unit

### Li4Sn2H3P4O16
Space group P1 (No. 1), 29 atoms in the conventional cell
Cell: a = 4.804 Å, b = 8.009 Å, c = 8.740 Å, α = 90.13 °, β = 90.71 °, γ = 100.58 °
Li ×1 at 0.0713 0.6682 0.6252; neighbours 5 O at 1.91–2.33 Å
Li ×1 at 0.3748 0.8232 0.1327; neighbours 4 O at 1.89–2.08 Å
Li ×1 at 0.6420 0.1487 0.8561; neighbours 4 O at 1.89–2.01 Å
Li ×1 at 0.8969 0.3184 0.3421; neighbours 4 O at 1.89–2.01 Å
Sn ×1 at 0.9684 0.5041 0.9847; neighbours 6 O at 2.15–2.34 Å
Sn ×1 at 0.4735 0.9905 0.5005; neighbours 6 O at 2.24–2.78 Å
P ×1 at 0.1614 0.2808 0.6689; neighbours 4 O at 1.49–1.61 Å
P ×1 at 0.3646 0.2408 0.1306; neighbours 4 O at 1.49–1.60 Å
P ×1 at 0.5869 0.7706 0.8370; neighbours 4 O at 1.51–1.57 Å
P ×1 at 0.8572 0.7200 0.3359; neighbours 4 O at 1.50–1.62 Å
H ×1 at 0.5055 0.5039 0.6900; neighbours 1 O at 0.98 Å
H ×1 at 0.6061 0.5025 0.4546; neighbours 1 O at 0.97 Å
H ×1 at 0.0647 0.0238 0.0174; neighbours 1 O at 0.99 Å
O ×1 at 0.0370 0.8309 0.4565; neighbours 1 P at 1.53 Å, 1 Li at 2.00 Å, 1 Sn at 2.27 Å
O ×1 at 0.9966 0.3166 0.8123; neighbours 1 P at 1.55 Å, 1 Li at 2.01 Å, 1 Sn at 2.15 Å
O ×1 at 0.1170 0.3378 0.1473; neighbours 1 P at 1.54 Å, 1 Li at 2.01 Å, 1 Sn at 2.15 Å
O ×1 at 0.3438 0.4623 0.6212; neighbours 1 H at 0.98 Å, 1 P at 1.61 Å, 1 Li at 2.29 Å
O ×1 at 0.3769 0.6729 0.9546; neighbours 1 P at 1.56 Å, 1 Li at 1.97 Å, 1 Sn at 2.19 Å
O ×1 at 0.4216 0.8032 0.6923; neighbours 1 P at 1.53 Å, 1 Li at 1.91 Å, 1 Sn at 2.24 Å
O ×1 at 0.2316 0.0480 0.0860; neighbours 1 H at 0.99 Å, 1 P at 1.60 Å, 1 Li at 2.08 Å
O ×1 at 0.3603 0.1599 0.7053; neighbours 1 P at 1.51 Å, 1 Li at 1.89 Å, 1 Sn at 2.37 Å
O ×1 at 0.5769 0.7724 0.3079; neighbours 1 P at 1.50 Å, 1 Li at 1.89 Å, 1 Sn at 2.54 Å
O ×1 at 0.7442 0.9332 0.9088; neighbours 1 P at 1.51 Å, 1 Li at 1.93 Å
O ×1 at 0.5199 0.2318 0.2781; neighbours 1 P at 1.49 Å, 1 Li at 1.89 Å, 1 Sn at 2.73 Å
O ×1 at 0.5544 0.3142 0.9991; neighbours 1 P at 1.53 Å, 1 Li at 1.92 Å, 1 Sn at 2.28 Å
O ×1 at 0.8001 0.5369 0.4203; neighbours 1 H at 0.97 Å, 1 P at 1.62 Å, 2 Li at 2.01–2.33 Å
O ×1 at 0.7868 0.6450 0.7892; neighbours 1 P at 1.57 Å, 1 Li at 1.98 Å, 1 Sn at 2.30 Å
O ×1 at 0.0153 0.6939 0.1917; neighbours 1 P at 1.51 Å, 1 Li at 1.92 Å, 1 Sn at 2.34 Å
O ×1 at 0.9730 0.2272 0.5337; neighbours 1 P at 1.49 Å, 1 Li at 1.89 Å, 1 Sn at 2.78 Å
Volume 330.5 Å³ per formula unit, formation energy -62.76 eV per formula unit